Crystal structures (computed, ±5 kJ/mol per atom)

LiFe2P2O8
Space group Pca2_1 (No. 29), 52 atoms in the conventional cell
Cell: a = 10.126 Å, b = 5.146 Å, c = 13.127 Å
Li ×4 at 0.7078 0.5204 0.0026; neighbours 4 O at 1.96–2.01 Å
Fe ×4 at 0.5413 0.8940 0.5023; neighbours 4 O at 1.84–1.90 Å
Fe ×4 at 0.7079 0.5363 0.7466; neighbours 4 O at 1.98–2.02 Å
P ×4 at 0.5434 0.4083 0.3726; neighbours 4 O at 1.51–1.57 Å
P ×4 at 0.7110 0.0250 0.1322; neighbours 4 O at 1.50–1.57 Å
O ×4 at 0.5165 0.1211 0.3958; neighbours 1 P at 1.53 Å, 1 Fe at 1.84 Å
O ×4 at 0.5156 0.5183 0.7712; neighbours 1 P at 1.51 Å, 1 Fe at 1.98 Å
O ×4 at 0.5239 0.4353 0.9613; neighbours 1 P at 1.57 Å, 1 Fe at 1.90 Å, 1 Li at 1.99 Å
O ×4 at 0.5624 0.9993 0.1101; neighbours 1 P at 1.54 Å, 1 Fe at 1.85 Å
O ×4 at 0.6914 0.4676 0.3769; neighbours 1 P at 1.53 Å, 1 Li at 1.96 Å, 1 Fe at 2.02 Å
O ×4 at 0.7537 0.9082 0.7335; neighbours 1 P at 1.50 Å, 1 Fe at 1.98 Å
O ×4 at 0.7191 0.8677 0.5448; neighbours 1 P at 1.57 Å, 1 Fe at 1.89 Å, 1 Li at 2.01 Å
O ×4 at 0.7526 0.3111 0.1240; neighbours 1 P at 1.53 Å, 1 Li at 1.98 Å, 1 Fe at 2.02 Å
Volume 171.0 Å³ per formula unit, formation energy -2819 kJ/mol

---

CaO2
Space group I4/mmm (No. 139), 6 atoms in the conventional cell
Cell: a = 3.261 Å, c = 6.720 Å
Ca ×2 at 0.5000 0.5000 0.0000; neighbours 10 O at 2.43–2.61 Å
O ×4 at 0.0000 0.0000 0.8879; neighbours 1 O at 1.51 Å, 5 Ca at 2.43–2.61 Å
Volume 35.7 Å³ per formula unit, formation energy -629 kJ/mol

---

Li2AuBi
Space group Cmcm (No. 63), 16 atoms in the conventional cell
Cell: a = 8.209 Å, b = 7.140 Å, c = 5.553 Å
Li ×8 at 0.1795 0.6927 0.2500; neighbours 4 Bi at 2.82–3.15 Å, 3 Li at 2.95–3.12 Å, 4 Au at 2.99–3.28 Å
Bi ×4 at 0.0000 0.3347 0.2500; neighbours 2 Au at 2.76 Å, 8 Li at 2.82–3.15 Å, 2 Bi at 3.64 Å
Au ×4 at 0.0000 0.0000 0.0000; neighbours 2 Bi at 2.76 Å, 2 Au at 2.78 Å, 8 Li at 2.99–3.28 Å
Volume 81.4 Å³ per formula unit, formation energy -154 kJ/mol

---

Crystal structures (±0.03 eV per atom)

### FeSO8
Space group P-1 (No. 2), 40 atoms in the conventional cell
Cell: a = 4.957 Å, b = 7.960 Å, c = 14.702 Å, α = 89.93 °, β = 89.82 °, γ = 86.73 °
Fe ×2 at 0.5776 0.7392 0.5583; neighbours 4 O at 1.60–1.94 Å
Fe ×2 at 0.0784 0.2401 0.9419; neighbours 4 O at 1.60–1.94 Å
S ×2 at 0.4189 0.3981 0.6441; neighbours 4 O at 1.42–1.53 Å
S ×2 at 0.9214 0.8990 0.8560; neighbours 4 O at 1.42–1.53 Å
O ×2 at 0.5449 0.3330 0.5573; neighbours 1 S at 1.50 Å, 1 Fe at 1.91 Å
O ×2 at 0.0459 0.8333 0.9426; neighbours 1 S at 1.50 Å, 1 Fe at 1.91 Å
O ×2 at 0.4392 0.5828 0.6456; neighbours 1 S at 1.48 Å, 1 Fe at 1.94 Å
O ×2 at 0.9413 0.0838 0.8547; neighbours 1 S at 1.48 Å, 1 Fe at 1.94 Å
O ×2 at 0.1145 0.3797 0.6389; neighbours 1 S at 1.53 Å
O ×2 at 0.6169 0.8804 0.8610; neighbours 1 S at 1.53 Å
O ×2 at 0.5344 0.3144 0.7211; neighbours 1 S at 1.42 Å
O ×2 at 0.0385 0.8162 0.7789; neighbours 1 S at 1.42 Å
O ×2 at 0.9250 0.0854 0.6244; neighbours 1 O at 1.17 Å
O ×2 at 0.4270 0.5860 0.8744; neighbours 1 O at 1.17 Å
O ×2 at 0.5801 0.6517 0.8275; neighbours 1 O at 1.17 Å
O ×2 at 0.0767 0.1506 0.6718; neighbours 1 O at 1.17 Å
O ×2 at 0.9013 0.7308 0.5536; neighbours 1 Fe at 1.60 Å
O ×2 at 0.4020 0.2317 0.9466; neighbours 1 Fe at 1.60 Å
O ×2 at 0.4389 0.9171 0.5894; neighbours 1 Fe at 1.60 Å
O ×2 at 0.9402 0.4179 0.9106; neighbours 1 Fe at 1.60 Å
Volume 144.8 Å³ per formula unit, formation energy -6.34 eV per formula unit

### CaZnSiO5
Space group P1 (No. 1), 16 atoms in the conventional cell
Cell: a = 5.034 Å, b = 5.404 Å, c = 8.322 Å, α = 84.73 °, β = 74.66 °, γ = 74.72 °
Ca ×1 at 0.0738 0.1348 0.1409; neighbours 7 O at 2.29–2.90 Å
Ca ×1 at 0.3085 0.6053 0.8494; neighbours 8 O at 2.24–2.89 Å
Zn ×1 at 0.2554 0.9846 0.5091; neighbours 4 O at 1.94–2.00 Å
Zn ×1 at 0.7729 0.4894 0.4957; neighbours 4 O at 1.93–1.96 Å
Si ×1 at 0.3613 0.5064 0.2838; neighbours 4 O at 1.61–1.66 Å
Si ×1 at 0.6571 0.9994 0.7263; neighbours 4 O at 1.60–1.65 Å
O ×1 at 0.7919 0.4302 0.9339; neighbours 3 Ca at 2.62–2.89 Å
O ×1 at 0.8138 0.8375 0.0148; neighbours 2 Ca at 2.56–2.75 Å
O ×1 at 0.9917 0.9018 0.7204; neighbours 1 Si at 1.62 Å, 1 Zn at 2.00 Å, 1 Ca at 2.35 Å
O ×1 at 0.6875 0.4175 0.2943; neighbours 1 Si at 1.61 Å, 1 Zn at 1.93 Å, 1 Ca at 2.29 Å
O ×1 at 0.1764 0.3366 0.4240; neighbours 1 Si at 1.66 Å, 2 Zn at 1.93 Å, 1 Ca at 2.90 Å
O ×1 at 0.5843 0.8215 0.6000; neighbours 1 Si at 1.65 Å, 2 Zn at 1.96 Å, 1 Ca at 2.55 Å
O ×1 at 0.2219 0.8097 0.3228; neighbours 1 Si at 1.63 Å, 1 Zn at 1.95 Å, 1 Ca at 2.31 Å
O ×1 at 0.5673 0.2947 0.6706; neighbours 1 Si at 1.60 Å, 1 Zn at 1.95 Å, 1 Ca at 2.24 Å
O ×1 at 0.3320 0.4396 0.1039; neighbours 1 Si at 1.62 Å, 2 Ca at 2.24–2.31 Å
O ×1 at 0.4463 0.9590 0.9101; neighbours 1 Si at 1.65 Å, 2 Ca at 2.34–2.37 Å
Volume 105.3 Å³ per formula unit, formation energy -17.77 eV per formula unit